Crystal structures (computed, ±0.7 kcal/mol per atom)

SrCaMg6O8
Space group P4/mmm (No. 123), 16 atoms in the conventional cell
Cell: a = 4.474 Å, c = 8.919 Å
Sr ×1 at 0.0000 0.0000 0.5000; neighbours 6 O at 2.24–2.30 Å
Ca ×1 at 0.0000 0.0000 0.0000; neighbours 6 O at 2.16–2.24 Å
Mg ×1 at 0.5000 0.5000 0.0000; neighbours 6 O at 2.21–2.24 Å
Mg ×1 at 0.5000 0.5000 0.5000; neighbours 6 O at 2.24 Å
Mg ×4 at 0.5000 0.0000 0.7550; neighbours 6 O at 2.18–2.27 Å
O ×2 at 0.0000 0.0000 0.7581; neighbours 1 Ca at 2.16 Å, 4 Mg at 2.24 Å, 1 Sr at 2.30 Å
O ×2 at 0.5000 0.5000 0.7519; neighbours 6 Mg at 2.21–2.25 Å
O ×2 at 0.5000 0.0000 0.0000; neighbours 4 Mg at 2.18–2.24 Å, 2 Ca at 2.24 Å
O ×2 at 0.5000 0.0000 0.5000; neighbours 4 Mg at 2.24–2.27 Å, 2 Sr at 2.24 Å
Volume 178.5 Å³ per formula unit, formation energy -1056 kcal/mol
Same arrangement of atoms: SrMg6MnO8, Mg6CdCoO8, CaMg6TiO8, Mg6ZnVO8

Na3Mg2Ta10Si3P15O72
Space group P1 (No. 1), 105 atoms in the conventional cell
Cell: a = 8.663 Å, b = 8.668 Å, c = 22.103 Å, α = 89.81 °, β = 89.87 °, γ = 60.05 °
Na: neighbours 6 O at 2.33–2.72 Å
Mg: neighbours 6 O at 2.01–2.11 Å
Ta: neighbours 6 O at 1.86–2.07 Å
Si: neighbours 4 O at 1.60–1.63 Å
P: neighbours 4 O at 1.46–1.58 Å
O: neighbours 0 to 1 P at 1.46–1.58 Å, 0 to 1 Ta at 1.86–2.07 Å, 0 to 1 Si at 1.60–1.63 Å, 0 to 1 Mg at 2.01–2.11 Å, 0 to 1 Na at 2.33–2.72 Å
Volume 1438.2 Å³ per formula unit, formation energy -6860 kcal/mol